Polymorphs of NbPt3 (computed, from a machine-learned potential, ±0.6 kcal/mol)

1) P2_1/m, 61.2 Å³ per formula unit, energy above the lowest 0.3 kcal/mol; a = 4.860 Å, b = 5.528 Å, c = 9.272 Å, β = 100.6 °
   Nb (0.620, 0.250, 0.877): 12 Pt at 2.73–2.83 Å, 4 Nb at 3.90 Å
   Nb (0.788, 0.250, 0.373): 12 Pt at 2.73–2.83 Å, 4 Nb at 3.90–3.96 Å
   Pt (0.207, 0.250, 0.628): 4 Nb at 2.76–2.83 Å, 8 Pt at 2.77–2.80 Å
   Pt (0.387, 0.250, 0.124): 4 Nb at 2.73–2.76 Å, 8 Pt at 2.76–2.84 Å
   Pt (0.120, 0.000, 0.874): 8 Pt at 2.76–2.83 Å, 4 Nb at 2.78–2.80 Å
   Pt (0.708, 0.001, 0.623): 8 Pt at 2.75–2.84 Å, 4 Nb at 2.79–2.83 Å

2) Pmmn, 61.2 Å³ per formula unit, energy above the lowest 0.0 kcal/mol; a = 4.559 Å, b = 5.527 Å, c = 4.859 Å; origin choice 2
   Nb (0.750, 0.250, 0.159): 12 Pt at 2.76–2.82 Å, 4 Nb at 3.90 Å
   Pt (0.750, 0.500, 0.665): 8 Pt at 2.76–2.81 Å, 4 Nb at 2.77–2.82 Å
   Pt (0.250, 0.250, 0.840): 4 Nb at 2.76 Å, 8 Pt at 2.77–2.81 Å

* * *

Polymorphs of NdPt (±0.3 kcal/mol)

A) Pnma, 46.3 Å³ per formula unit, relative energy 0.0 kcal/mol
   Nd: 7 Pt at 2.95–3.11 Å, 10 Nd at 3.75–4.48 Å
   Pt: 2 Pt at 2.91 Å, 7 Nd at 2.95–3.11 Å
B) Cmcm, 46.4 Å³ per formula unit, relative energy 0.0 kcal/mol
   Nd: 7 Pt at 2.97–3.11 Å, 10 Nd at 3.73–4.45 Å
   Pt: 2 Pt at 2.92 Å, 7 Nd at 2.97–3.11 Å

* * *

Crystal structure (±3 kJ/mol per atom)

NiPt3O6
Space group Pbam (No. 55), 20 atoms in the conventional cell
Cell: a = 7.078 Å, b = 9.874 Å, c = 3.127 Å
Ni ×2 at 0.5000 0.5000 0.5000; neighbours 6 O at 2.14–2.23 Å
Pt ×2 at 0.5000 0.0000 0.5000; neighbours 4 O at 1.94–1.97 Å
Pt ×4 at 0.7339 0.7408 0.0000; neighbours 6 O at 1.98–2.07 Å
O ×4 at 0.4812 0.6466 0.0000; neighbours 2 Pt at 2.02–2.07 Å, 2 Ni at 2.14 Å
O ×4 at 0.6918 0.8596 0.5000; neighbours 3 Pt at 1.94–1.98 Å
O ×4 at 0.7714 0.6143 0.5000; neighbours 3 Pt at 1.97–2.02 Å, 1 Ni at 2.23 Å
Volume 109.3 Å³ per formula unit, formation energy -678 kJ/mol

* * *

Polymorphs of NiPt12O16 (±7 meV/atom)

1) P-1, 347.6 Å³ per formula unit, energy above the lowest 3 meV/atom; a = 5.577 Å, b = 5.594 Å, c = 11.142 Å, α = 89.6 °, β = 89.4 °, γ = 89.4 °
   Ni: 6 O at 2.12–2.13 Å
   Pt: 4 O at 1.95–2.04 Å
   O: 3 Pt at 1.95–2.04 Å, 0 to 1 Ni at 2.12–2.13 Å

2) R-3, 347.5 Å³ per formula unit, energy above the lowest 0 meV/atom; a = 7.851 Å, c = 19.530 Å
   Ni: 6 O at 2.14 Å
   Pt: 4 O at 1.96–2.02 Å
   O: 3 Pt at 1.96–2.02 Å, 0 to 1 Ni at 2.14 Å

* * *

Crystal structures (±0.03 eV per atom)

NiPtO2
Space group R-3m (No. 166), 12 atoms in the conventional cell
Cell: a = 2.853 Å, c = 17.915 Å
Ni ×3 at 0.6667 0.3333 0.8333; neighbours 6 O at 1.94 Å
Pt ×3 at 0.0000 0.0000 0.0000; neighbours 2 O at 1.96 Å
O ×6 at 0.3333 0.6667 0.7760; neighbours 3 Ni at 1.94 Å, 1 Pt at 1.96 Å
Volume 42.1 Å³ per formula unit, formation energy -3.38 eV per formula unit

NiPtO3
Space group Pm (No. 6), 5 atoms in the conventional cell
Cell: a = 3.940 Å, b = 3.784 Å, c = 4.047 Å, β = 92.58 °
Ni ×1 at 0.8865 0.5000 0.1637; neighbours 5 O at 1.94–2.26 Å
Pt ×1 at 0.5035 0.0000 0.5132; neighbours 6 O at 1.94–2.18 Å
O ×1 at 0.0104 0.0000 0.4185; neighbours 2 Pt at 1.96–2.05 Å, 2 Ni at 2.20 Å
O ×1 at 0.4782 0.5000 0.4132; neighbours 2 Pt at 1.94 Å, 1 Ni at 1.94 Å
O ×1 at 0.6214 0.0000 0.9913; neighbours 2 Pt at 1.97–2.18 Å, 2 Ni at 2.26 Å
Volume 60.3 Å³ per formula unit, formation energy -1.30 eV per formula unit

NiPt12O16
Space group R-3 (No. 148), 87 atoms in the conventional cell
Cell: a = 7.851 Å, c = 19.530 Å
Ni ×3 at 0.0000 0.0000 0.0000; neighbours 6 O at 2.14 Å
Pt ×18 at 0.0054 0.2539 0.1286; neighbours 4 O at 1.97–2.00 Å
Pt ×18 at 0.0813 0.4203 0.2936; neighbours 4 O at 1.96–2.02 Å
O ×18 at 0.8104 0.1858 0.2921; neighbours 3 Pt at 2.00–2.02 Å, 1 Ni at 2.14 Å
O ×18 at 0.1731 0.3500 0.2105; neighbours 3 Pt at 1.96 Å
O ×6 at 0.6667 0.3333 0.1953; neighbours 3 Pt at 1.98 Å
O ×6 at 0.3333 0.6667 0.0265; neighbours 3 Pt at 1.97 Å
Volume 347.5 Å³ per formula unit, formation energy -14.98 eV per formula unit

NiPt3O6
Space group Cmmm (No. 65), 20 atoms in the conventional cell
Cell: a = 7.122 Å, b = 9.851 Å, c = 3.122 Å
Ni ×2 at 0.0000 0.5000 0.0000; neighbours 4 O at 2.13 Å
Pt ×2 at 0.0000 0.0000 0.0000; neighbours 4 O at 1.95 Å
Pt ×4 at 0.2500 0.7500 0.5000; neighbours 6 O at 2.00–2.05 Å
O ×4 at 0.0000 0.6476 0.5000; neighbours 2 Pt at 2.05 Å, 2 Ni at 2.13 Å
O ×8 at 0.2109 0.8730 0.0000; neighbours 3 Pt at 1.95–2.00 Å
Volume 109.5 Å³ per formula unit, formation energy -6.99 eV per formula unit

* * *

Polymorphs of NiPt3O6 (±1.5 kcal/mol)

A) Cmmm, 109.5 Å³ per formula unit, relative energy 0.9 kcal/mol; a = 7.122 Å, b = 9.851 Å, c = 3.122 Å
   Ni (0.000, 0.500, 0.000): 4 O at 2.13 Å
   Pt (0.000, 0.000, 0.000): 4 O at 1.95 Å
   Pt (0.250, 0.750, 0.500): 6 O at 2.00–2.05 Å
   O (0.000, 0.648, 0.500): 2 Pt at 2.05 Å, 2 Ni at 2.13 Å
   O (0.211, 0.873, 0.000): 3 Pt at 1.95–2.00 Å
B) Pbam, 109.3 Å³ per formula unit, relative energy 0.0 kcal/mol; a = 7.078 Å, b = 9.874 Å, c = 3.127 Å
   Ni (0.500, 0.500, 0.500): 6 O at 2.14–2.23 Å
   Pt (0.500, 0.000, 0.500): 4 O at 1.94–1.97 Å
   Pt (0.734, 0.741, 0.000): 6 O at 1.98–2.07 Å
   O (0.481, 0.647, 0.000): 2 Pt at 2.02–2.07 Å, 2 Ni at 2.14 Å
   O (0.692, 0.860, 0.500): 3 Pt at 1.94–1.98 Å
   O (0.771, 0.614, 0.500): 3 Pt at 1.97–2.02 Å, 1 Ni at 2.23 Å

* * *

Polymorphs of NiPt (±0.3 kcal/mol)

1) P4/mmm, 25.9 Å³ per formula unit, energy above the lowest 0.0 kcal/mol; a = 2.689 Å, c = 3.576 Å
   Ni (0.500, 0.500, 0.500): 8 Pt at 2.61 Å, 4 Ni at 2.69 Å
   Pt (0.000, 0.000, 0.000): 8 Ni at 2.61 Å, 4 Pt at 2.69 Å
2) R-3m, 26.2 Å³ per formula unit, energy above the lowest 2.2 kcal/mol; a = 2.685 Å, c = 12.589 Å
   Ni (0.000, 0.000, 0.000): 6 Pt at 2.61 Å, 6 Ni at 2.68 Å
   Pt (0.333, 0.667, 0.167): 6 Ni at 2.61 Å, 6 Pt at 2.68 Å

* * *

Polymorphs of Ni3Pt (±7 meV/atom)

1) I4/mmm, 47.3 Å³ per formula unit, energy above the lowest 3 meV/atom; a = 3.619 Å, c = 7.222 Å
   Ni (0.000, 0.500, 0.250): 8 Ni at 2.56 Å, 4 Pt at 2.56 Å
   Ni (0.000, 0.000, 0.500): 8 Ni at 2.56 Å, 4 Pt at 2.56 Å
   Pt (0.500, 0.500, 0.500): 12 Ni at 2.56 Å

2) Pm-3m, 47.3 Å³ per formula unit, energy above the lowest 0 meV/atom; a = 3.617 Å
   Ni (0.000, 0.500, 0.000): 4 Pt at 2.56 Å, 8 Ni at 2.56 Å
   Pt (0.500, 0.500, 0.500): 12 Ni at 2.56 Å

* * *

Lowest-energy products of mixtures of solids, 0 K

PtO2 + 2 MgO -> Mg2PtO4
Formation energies (kcal/mol): PtO2 -39.6; MgO -144.3; Mg2PtO4 -332.6.
ΔE = 1×(-332.6) − 1×(-39.6) − 2×(-144.3) ≈ -4 ± 3 kcal/mol

EuCl3 + 3 Rb -> Eu + 3 RbCl
Formation energies (kcal/mol): EuCl3 -221.9; Rb 0.0; Eu 0.0; RbCl -104.2.
ΔE = 1×(0.0) + 3×(-104.2) − 1×(-221.9) − 3×(0.0) ≈ -91 ± 3 kcal/mol

CaF2 + Tc: no products of lower energy found

CdTe + MoTe2: no products of lower energy found

PtO2 + Ga2O3: no products of lower energy found

CrTe3 + GeTe -> Te + CrGeTe3
Formation energies (kcal/mol): CrTe3 -21; GeTe -3; Te 0; CrGeTe3 -29.
ΔE = 1×(0) + 1×(-29) − 1×(-21) − 1×(-3) = -5 ± 5 kcal/mol

CoO + Y2O3: no products of lower energy found

3 PdSe + 2 Ho -> 3 Pd + Ho2Se3
Formation energies (kcal/mol): PdSe -18; Ho 0; Pd 0; Ho2Se3 -248.
ΔE = 3×(0) + 1×(-248) − 3×(-18) − 2×(0) = -194 ± 7 kcal/mol

* * *

3 PtO2 + 4 Al -> 3 Pt + 2 Al2O3
Formation energies (kJ/mol): PtO2 -165.6; Al 0.0; Pt 0.0; Al2O3 -1684.9.
ΔE = 3×(0.0) + 2×(-1684.9) − 3×(-165.6) − 4×(0.0) ≈ -2873 ± 20 kJ/mol

CeI3 + Mg: no products of lower energy found

4 CuS + Os -> 2 Cu2S + OsS2
Formation energies (kJ/mol): CuS -54; Os 0; Cu2S -80; OsS2 -139.
ΔE = 2×(-80) + 1×(-139) − 4×(-54) − 1×(0) = -83 ± 30 kJ/mol